Polymorphs of SrCa7Mn7TiO22 (computed, ±20 kJ/mol)

A) P1, 433.2 Å³ per formula unit, relative energy 0.0 kJ/mol
   Sr: 8 to 11 O at 2.40–3.21 Å
   Ca: 7 to 12 O at 2.24–3.14 Å
   Ti: 4 to 6 O at 1.76–2.44 Å
   Mn: 4 to 6 O at 1.79–2.12 Å
   O: 0 to 2 Mn at 1.79–2.12 Å, 1 to 4 Ca at 2.24–3.14 Å, 0 to 3 Sr at 2.40–3.21 Å, 0 to 2 Ti at 1.76–2.44 Å
B) P1, 427.5 Å³ per formula unit, relative energy 27.3 kJ/mol
   Sr: 10 O at 2.41–2.99 Å
   Ca: 8 to 12 O at 2.29–3.14 Å
   Ti: 5 O at 1.73–1.95 Å
   Mn: 5 to 6 O at 1.88–1.98 Å
   O: 0 to 1 Ti at 1.73–1.95 Å, 1 to 2 Mn at 1.88–1.98 Å, 2 to 4 Ca at 2.29–3.14 Å, 0 to 1 Sr at 2.41–2.99 Å


Polymorphs of SrCa7Mn6Ti2O24 (±6 kcal/mol)

A) P1, 421.7 Å³ per formula unit, relative energy 0.0 kcal/mol
   Sr: 12 O at 2.40–3.12 Å
   Ca: 10 to 12 O at 2.31–3.15 Å
   Ti: 6 O at 1.91–1.97 Å
   Mn: 6 O at 1.85–1.94 Å
   O: 0 to 2 Ti at 1.91–1.97 Å, 1 to 4 Ca at 2.31–3.15 Å, 0 to 3 Sr at 2.40–3.12 Å, 0 to 2 Mn at 1.85–1.94 Å

B) P1, 421.8 Å³ per formula unit, relative energy 0.7 kcal/mol
   Sr: 12 O at 2.42–3.13 Å
   Ca: 10 to 12 O at 2.31–3.14 Å
   Ti: 6 O at 1.90–1.96 Å
   Mn: 6 O at 1.86–1.93 Å
   O: 0 to 2 Mn at 1.86–1.93 Å, 0 to 2 Ti at 1.90–1.96 Å, 2 to 4 Ca at 2.31–3.14 Å, 0 to 1 Sr at 2.42–3.13 Å


Polymorphs of Sr3Ti2N4 (±6 kJ/mol)

a) C2/c, 144.6 Å³ per formula unit, energy above the lowest 47.1 kJ/mol
   Sr: 6 N at 2.69–2.98 Å
   Sr: 6 N at 2.67–2.76 Å
   Ti: 4 N at 1.96–2.11 Å, 1 Ti at 2.72 Å
   N: 2 Ti at 1.99–2.11 Å, 5 Sr at 2.75–2.98 Å
   N: 2 Ti at 1.96 Å, 4 Sr at 2.67–2.70 Å
b) Pnna, 150.8 Å³ per formula unit, energy above the lowest 0.0 kJ/mol
   Sr: 6 N at 2.61–3.36 Å
   Sr: 6 N at 2.73–2.98 Å
   Ti: 4 N at 1.95 Å, 2 Ti at 2.68 Å
   Ti: 4 N at 2.01–2.06 Å, 2 Ti at 2.68 Å
   N: 2 Ti at 1.95–2.01 Å, 5 Sr at 2.63–3.36 Å
   N: 2 Ti at 1.96–2.06 Å, 4 Sr at 2.61–2.84 Å


Crystal structures (±5 kJ/mol per atom)

SrMgTiO3
Space group Imm2 (No. 44), 12 atoms in the conventional cell
Cell: a = 3.243 Å, b = 4.119 Å, c = 10.957 Å
Sr ×2 at 0.5000 0.5000 0.6684; neighbours 8 O at 2.54–2.73 Å
Mg ×2 at 0.0000 0.0000 0.8553; neighbours 5 O at 2.04–2.06 Å
Ti ×2 at 0.5000 0.5000 0.9922; neighbours 5 O at 1.93–2.27 Å
O ×2 at 0.0000 0.0000 0.6684; neighbours 1 Ti at 1.93 Å, 1 Mg at 2.05 Å, 4 Sr at 2.62 Å
O ×2 at 0.0000 0.5000 0.8474; neighbours 2 Mg at 2.06 Å, 2 Ti at 2.27 Å, 2 Sr at 2.54 Å
O ×2 at 0.5000 0.0000 0.9684; neighbours 2 Mg at 2.04 Å, 2 Ti at 2.08 Å, 2 Sr at 2.73 Å
Volume 73.2 Å³ per formula unit, formation energy -1609 kJ/mol

---

BN
Space group P1 (No. 1), 100 atoms in the conventional cell
Cell: a = 9.809 Å, b = 10.222 Å, c = 10.695 Å, α = 91.90 °, β = 96.69 °, γ = 97.96 °
B: neighbours 1 to 4 N at 1.26–1.77 Å, 0 to 3 B at 1.64–2.00 Å
N: neighbours 0 to 4 B at 1.26–1.77 Å, 0 to 1 N at 1.10 Å
Volume 21.1 Å³ per formula unit, formation energy -105 kJ/mol

---

Zr3S2
Space group R32 (No. 155), 15 atoms in the conventional cell
Cell: a = 5.754 Å, c = 10.338 Å
Zr ×9 at 0.6720 0.0054 0.1667; neighbours 4 S at 2.58 Å
S ×6 at 0.3333 0.6667 0.3316; neighbours 6 Zr at 2.58 Å
Volume 98.8 Å³ per formula unit, formation energy -595 kJ/mol

---

LiCoH8C2O10
Space group Cc (No. 9), 88 atoms in the conventional cell
Cell: a = 7.947 Å, b = 6.368 Å, c = 14.562 Å, β = 101.22 °
Li ×4 at 0.0935 0.6536 0.4692; neighbours 5 O at 1.92–2.38 Å
Co ×4 at 0.0111 0.8650 0.2492; neighbours 6 O at 1.88–1.96 Å
H ×4 at 0.6864 0.4765 0.9385; neighbours 1 O at 0.97 Å
H ×4 at 0.6397 0.5420 0.5368; neighbours 1 O at 0.97 Å
H ×4 at 0.9306 0.7158 0.9441; neighbours 1 O at 0.97 Å
H ×4 at 0.9093 0.5216 0.5715; neighbours 1 O at 0.97 Å
H ×4 at 0.0396 0.6968 0.8680; neighbours 1 O at 0.96 Å
H ×4 at 0.9829 0.7158 0.6267; neighbours 1 O at 0.96 Å
H ×4 at 0.3438 0.5581 0.9519; neighbours 1 O at 0.97 Å
H ×4 at 0.3411 0.4977 0.5561; neighbours 1 O at 0.97 Å
C ×4 at 0.7915 0.6765 0.2906; neighbours 3 O at 1.27–1.30 Å
C ×4 at 0.2299 0.6775 0.2073; neighbours 3 O at 1.27–1.29 Å
O ×4 at 0.6871 0.5522 0.9963; neighbours 2 H at 0.97 Å, 1 Li at 2.03 Å
O ×4 at 0.6622 0.5859 0.3118; neighbours 1 C at 1.27 Å, 1 Co at 1.96 Å
O ×4 at 0.8860 0.8059 0.3476; neighbours 1 C at 1.30 Å, 1 Co at 1.93 Å, 1 Li at 2.38 Å
O ×4 at 0.8408 0.6600 0.2122; neighbours 1 C at 1.28 Å, 1 Co at 1.88 Å
O ×4 at 0.9924 0.6155 0.9128; neighbours 2 H at 0.96 Å, 1 Li at 2.00 Å
O ×4 at 0.0084 0.6135 0.5826; neighbours 2 H at 0.96 Å, 1 Li at 1.92 Å
O ×4 at 0.1398 0.8136 0.1531; neighbours 1 C at 1.29 Å, 1 Co at 1.91 Å
O ×4 at 0.1787 0.6563 0.2856; neighbours 1 C at 1.29 Å, 1 Co at 1.88 Å
O ×4 at 0.3294 0.5557 0.4938; neighbours 2 H at 0.97 Å, 1 Li at 1.94 Å
O ×4 at 0.3575 0.5830 0.1856; neighbours 1 C at 1.27 Å, 1 Co at 1.96 Å
Volume 180.7 Å³ per formula unit, formation energy -2803 kJ/mol


Polymorphs of SrCa7Mn5Ti3O24 (±6 kcal/mol)

A) P1, 425.6 Å³ per formula unit, relative energy 0.5 kcal/mol; a = 7.518 Å, b = 7.524 Å, c = 7.525 Å, α = 89.6 °, β = 89.8 °, γ = 89.8 °
   Sr: 12 O at 2.42–3.14 Å
   Ca: 10 to 12 O at 2.33–3.14 Å
   Ti: 6 O at 1.91–1.96 Å
   Mn: 6 O at 1.87–1.94 Å
   O: 0 to 2 Ti at 1.91–1.96 Å, 2 to 4 Ca at 2.33–3.14 Å, 0 to 1 Sr at 2.42–3.14 Å, 0 to 2 Mn at 1.87–1.94 Å
B) P1, 425.7 Å³ per formula unit, relative energy 0.0 kcal/mol; a = 10.618 Å, b = 10.662 Å, c = 15.040 Å, α = 90.0 °, β = 90.0 °, γ = 90.0 °
   Sr: 12 O at 2.40–3.14 Å
   Ca: 10 to 12 O at 2.30–3.15 Å
   Ti: 6 O at 1.89–1.98 Å
   Mn: 6 O at 1.85–1.94 Å
   O: 0 to 2 Ti at 1.89–1.98 Å, 1 to 4 Ca at 2.30–3.15 Å, 0 to 3 Sr at 2.40–3.14 Å, 0 to 2 Mn at 1.85–1.94 Å


Polymorphs of SrCa7Mn7TiO23 (±7 meV/atom)

a) Cm, 423.2 Å³ per formula unit, relative energy 2 meV/atom; a = 10.640 Å, b = 10.612 Å, c = 7.496 Å, β = 90.1 °
   Sr: 11 O at 2.52–2.95 Å
   Ca: 11 to 12 O at 2.29–3.09 Å
   Ti: 5 O at 1.73–1.94 Å
   Mn: 5 to 6 O at 1.89–1.96 Å
   O: 0 to 1 Ti at 1.73–1.94 Å, 1 to 2 Mn at 1.89–1.96 Å, 3 to 4 Ca at 2.29–3.09 Å, 0 to 1 Sr at 2.52–2.95 Å

b) P1, 427.0 Å³ per formula unit, relative energy 0 meV/atom; a = 10.636 Å, b = 10.640 Å, c = 15.094 Å, α = 90.0 °, β = 90.0 °, γ = 90.4 °
   Sr: 8 to 12 O at 2.36–3.25 Å
   Ca: 8 to 12 O at 2.26–3.14 Å
   Ti: 4 to 6 O at 1.76–2.16 Å
   Mn: 4 to 6 O at 1.79–2.42 Å
   O: 0 to 2 Mn at 1.79–2.42 Å, 0 to 4 Ca at 2.26–3.14 Å, 0 to 3 Sr at 2.36–3.25 Å, 0 to 2 Ti at 1.76–2.16 Å


Polymorphs of SrMg6V

A) P4/mmm, 195.4 Å³ per formula unit, relative energy 0 meV/atom; a = 7.154 Å, c = 3.818 Å
   Sr (0.500, 0.500, 0.500): 12 Mg at 3.44–3.58 Å, 2 Sr at 3.82 Å
   Mg (0.000, 0.500, 0.500): 8 Mg at 3.19 Å, 2 Sr at 3.58 Å, 2 V at 3.58 Å
   Mg (0.783, 0.783, 0.000): 2 V at 2.91 Å, 6 Mg at 3.10–3.19 Å, 2 Sr at 3.44 Å
   V (0.000, 0.000, 0.500): 12 Mg at 2.91–3.58 Å, 2 V at 3.82 Å
B) Pm, 197.9 Å³ per formula unit, relative energy 80 meV/atom; a = 6.428 Å, b = 5.109 Å, c = 6.437 Å, β = 110.6 °
   Sr (0.376, 0.000, 0.123): 12 Mg at 3.22–3.72 Å, 2 V at 3.53 Å
   Mg (0.113, 0.500, 0.818): 7 Mg at 3.07–3.40 Å, 2 V at 3.08–3.37 Å, 2 Sr at 3.30 Å
   Mg (0.679, 0.500, 0.389): 7 Mg at 3.07–3.40 Å, 2 V at 3.08–3.36 Å, 2 Sr at 3.30 Å
   Mg (0.635, 0.500, 0.870): 10 Mg at 3.21–3.35 Å, 1 V at 3.63 Å, 2 Sr at 3.72 Å
   Mg (0.317, 0.000, 0.600): 2 V at 3.01 Å, 7 Mg at 3.06–3.40 Å, 2 Sr at 3.22–3.25 Å
   Mg (0.899, 0.000, 0.184): 2 V at 3.00 Å, 7 Mg at 3.06–3.40 Å, 2 Sr at 3.22–3.25 Å
   Mg (0.836, 0.000, 0.664): 10 Mg at 3.07–3.34 Å, 2 Sr at 3.68 Å
   V (0.145, 0.500, 0.352): 9 Mg at 3.00–3.63 Å, 2 Sr at 3.53 Å


Polymorphs of Sr2MgV2Si4O14

a) Pm, 284.2 Å³ per formula unit, relative energy 101 meV/atom; a = 5.503 Å, b = 7.198 Å, c = 7.672 Å, β = 110.7 °
   Sr: 11 O at 2.39–3.25 Å
   Mg: 5 O at 1.83–2.17 Å
   V: 5 O at 1.60–2.14 Å
   Si: 4 O at 1.58–1.69 Å
   O: 0 to 2 Si at 1.58–1.69 Å, 0 to 2 Sr at 2.39–3.25 Å, 0 to 1 Mg at 1.83–2.17 Å, 0 to 1 V at 1.60–2.14 Å
b) C2, 281.3 Å³ per formula unit, relative energy 0 meV/atom; a = 14.441 Å, b = 5.439 Å, c = 7.175 Å, β = 93.2 °
   Sr: 11 O at 2.61–3.34 Å
   Mg: 5 O at 1.90–2.19 Å
   V: 5 O at 1.80–2.12 Å
   Si: 4 O at 1.59–1.66 Å
   O: 0 to 2 Si at 1.59–1.66 Å, 0 to 2 Sr at 2.61–3.34 Å, 0 to 1 Mg at 1.90–2.19 Å, 0 to 1 V at 1.80–2.12 Å
c) P1, 279.0 Å³ per formula unit, relative energy 108 meV/atom; a = 5.426 Å, b = 7.058 Å, c = 7.742 Å, α = 89.8 °, β = 70.2 °, γ = 89.5 °
   Sr: 11 O at 2.38–3.05 Å
   Mg: 5 O at 1.93–2.51 Å
   V: 4 to 5 O at 1.61–2.28 Å
   Si: 4 O at 1.58–1.71 Å
   O: 0 to 2 Si at 1.58–1.71 Å, 0 to 2 Sr at 2.38–3.05 Å, 0 to 1 Mg at 1.93–2.51 Å, 0 to 1 V at 1.61–2.28 Å


SrXVO4, X = La, Ce, Pr and Nd, space group I4mm (No. 107) (±0.7 kcal/mol per atom)

| compound | a (Å) | c (Å) | volume per formula unit (Å³) | X–O distance (Å) | formation energy from the elements (kcal/mol) |
| --- | --- | --- | --- | --- | --- |
| SrLaVO4 | 3.856 | 12.558 | 93.3 | 2.33 | -522 |
| SrCeVO4 | 3.842 | 12.464 | 92.0 | 2.29 | -522 |
| SrPrVO4 | 3.836 | 12.420 | 91.4 | 2.27 | -519 |
| SrNdVO4 | 3.830 | 12.383 | 90.8 | 2.27 | -518 |


Polymorphs of Sr4MgV3O10 (±3 kcal/mol)

A) P-4m2, 226.3 Å³ per formula unit, energy above the lowest 0.0 kcal/mol; a = 3.906 Å, c = 14.828 Å
   Sr: 8 to 12 O at 2.56–2.93 Å
   Mg: 4 O at 1.95 Å
   V: 5 to 6 O at 1.83–1.97 Å
   O: 0 to 2 Mg at 1.95 Å, 4 Sr at 2.56–2.93 Å, 0 to 2 V at 1.83–1.97 Å
B) P1, 263.5 Å³ per formula unit, energy above the lowest 6.1 kcal/mol; a = 3.819 Å, b = 3.865 Å, c = 18.027 Å, α = 95.7 °, β = 95.5 °, γ = 90.0 °
   Sr: 8 to 9 O at 2.46–2.76 Å
   Mg: 4 O at 2.01 Å
   V: 5 to 6 O at 1.83–2.28 Å
   O: 1 to 2 V at 1.83–2.28 Å, 0 to 5 Sr at 2.46–2.76 Å, 0 to 2 Mg at 2.01 Å